## Crystal structures (computed, machine-learned potential, ±0.03 eV per atom)

Fe6O7F5
Space group P1 (No. 1), 18 atoms in the conventional cell
Cell: a = 4.648 Å, b = 5.519 Å, c = 7.536 Å, α = 84.43 °, β = 86.65 °, γ = 85.40 °
Fe ×1 at 0.4969 0.8321 0.6653; neighbours 4 O at 1.84–1.87 Å, 2 F at 2.13–2.14 Å
Fe ×1 at 0.5285 0.5211 0.0112; neighbours 5 O at 1.91–2.01 Å, 1 F at 2.31 Å
Fe ×1 at 0.4964 0.1617 0.3298; neighbours 4 O at 1.92–1.99 Å, 2 F at 2.05–2.12 Å
Fe ×1 at 0.0080 0.3379 0.6713; neighbours 2 O at 1.90 Å, 4 F at 1.95–2.02 Å
Fe ×1 at 0.9826 0.6559 0.3199; neighbours 3 O at 1.87–1.94 Å, 3 F at 2.01–2.09 Å
Fe ×1 at 0.9855 0.9892 0.0018; neighbours 3 O at 1.87–1.93 Å, 3 F at 2.00–2.09 Å
O ×1 at 0.8071 0.7092 0.1010; neighbours 3 Fe at 1.87–1.91 Å
O ×1 at 0.7037 0.2047 0.1016; neighbours 3 Fe at 1.87–1.95 Å
O ×1 at 0.6968 0.5472 0.7586; neighbours 3 Fe at 1.86–2.01 Å
O ×1 at 0.6933 0.8582 0.4444; neighbours 3 Fe at 1.85–1.99 Å
O ×1 at 0.3028 0.1217 0.5724; neighbours 3 Fe at 1.87–1.99 Å
O ×1 at 0.3027 0.4633 0.2374; neighbours 3 Fe at 1.87–1.96 Å
O ×1 at 0.3055 0.8084 0.8866; neighbours 3 Fe at 1.84–2.01 Å
F ×1 at 0.8075 0.3568 0.4388; neighbours 3 Fe at 2.01–2.12 Å
F ×1 at 0.8014 0.0481 0.7672; neighbours 3 Fe at 1.99–2.14 Å
F ×1 at 0.1986 0.9603 0.2334; neighbours 3 Fe at 2.04–2.06 Å
F ×1 at 0.1929 0.6241 0.5595; neighbours 3 Fe at 1.95–2.13 Å
F ×1 at 0.1898 0.3000 0.8998; neighbours 3 Fe at 1.95–2.31 Å
Volume 191.5 Å³ per formula unit, formation energy -34.52 eV per formula unit

Fe3OF5
Space group Pmn2_1 (No. 31), 18 atoms in the conventional cell
Cell: a = 3.128 Å, b = 4.712 Å, c = 14.096 Å
Fe ×2 at 0.0000 0.7661 0.0048; neighbours 1 O at 1.94 Å, 5 F at 2.02–2.10 Å
Fe ×2 at 0.0000 0.7353 0.3332; neighbours 6 F at 1.99–2.08 Å
Fe ×2 at 0.0000 0.7885 0.6559; neighbours 2 O at 1.88 Å, 4 F at 1.97–2.17 Å
O ×2 at 0.5000 0.9456 0.6035; neighbours 3 Fe at 1.88–1.94 Å
F ×2 at 0.5000 0.9500 0.2667; neighbours 3 Fe at 1.99–2.08 Å
F ×2 at 0.5000 0.9579 0.9302; neighbours 3 Fe at 1.99–2.09 Å
F ×2 at 0.0000 0.4346 0.2320; neighbours 3 Fe at 2.01–2.17 Å
F ×2 at 0.0000 0.4555 0.5712; neighbours 3 Fe at 1.97–2.10 Å
F ×2 at 0.0000 0.4658 0.9024; neighbours 3 Fe at 2.02–2.07 Å
Volume 103.9 Å³ per formula unit, formation energy -20.95 eV per formula unit

Fe5O2F8
Space group Pc (No. 7), 30 atoms in the conventional cell
Cell: a = 4.687 Å, b = 4.684 Å, c = 16.341 Å, β = 105.97 °
Fe ×2 at 0.9150 0.7686 0.8986; neighbours 1 O at 1.93 Å, 5 F at 2.04–2.12 Å
Fe ×2 at 0.1194 0.7775 0.1012; neighbours 1 O at 1.96 Å, 5 F at 2.07–2.12 Å
Fe ×2 at 0.2902 0.7577 0.3060; neighbours 1 O at 1.93 Å, 5 F at 2.06–2.19 Å
Fe ×2 at 0.4669 0.7741 0.4970; neighbours 2 O at 1.84–1.91 Å, 4 F at 1.97–2.29 Å
Fe ×2 at 0.6764 0.7524 0.6918; neighbours 1 O at 1.84 Å, 5 F at 1.97–2.02 Å
O ×2 at 0.2102 0.9390 0.4034; neighbours 3 Fe at 1.84–1.93 Å
O ×2 at 0.4124 0.9249 0.6003; neighbours 3 Fe at 1.84–1.96 Å
F ×2 at 0.8038 0.9681 0.0018; neighbours 3 Fe at 1.97–2.12 Å
F ×2 at 0.9947 0.9645 0.2013; neighbours 3 Fe at 1.97–2.12 Å
F ×2 at 0.5964 0.9395 0.7914; neighbours 3 Fe at 1.97–2.12 Å
F ×2 at 0.6157 0.4626 0.9083; neighbours 3 Fe at 2.04–2.19 Å
F ×2 at 0.8063 0.4659 0.1024; neighbours 3 Fe at 2.01–2.29 Å
F ×2 at 0.9744 0.4402 0.2892; neighbours 3 Fe at 2.02–2.12 Å
F ×2 at 0.2137 0.4410 0.5019; neighbours 3 Fe at 1.98–2.11 Å
F ×2 at 0.4045 0.4409 0.7056; neighbours 3 Fe at 1.99–2.12 Å
Volume 172.5 Å³ per formula unit, formation energy -34.32 eV per formula unit

Fe4O3F5
Space group C2 (No. 5), 48 atoms in the conventional cell
Cell: a = 18.647 Å, b = 6.074 Å, c = 4.666 Å, β = 91.07 °
Fe ×4 at 0.6259 0.5000 0.9283; neighbours 3 O at 1.89–1.91 Å, 3 F at 2.13–2.15 Å
Fe ×4 at 0.3862 0.9998 0.0343; neighbours 2 O at 1.85–1.88 Å, 4 F at 1.97–2.12 Å
Fe ×4 at 0.7500 0.7497 0.5010; neighbours 2 O at 1.93 Å, 4 F at 2.02–2.05 Å
Fe ×2 at 0.5000 0.2624 0.5000; neighbours 2 O at 1.91 Å, 4 F at 1.99–2.03 Å
Fe ×2 at 0.5000 0.7413 0.5000; neighbours 2 O at 1.95 Å, 4 F at 2.11 Å
O ×4 at 0.2947 0.4991 0.3204; neighbours 3 Fe at 1.90–1.93 Å
O ×4 at 0.4246 0.7503 0.2058; neighbours 3 Fe at 1.85–1.95 Å
O ×4 at 0.4254 0.2493 0.2154; neighbours 3 Fe at 1.88–1.91 Å
F ×4 at 0.5546 0.4880 0.2854; neighbours 3 Fe at 1.99–2.15 Å
F ×4 at 0.5506 0.0115 0.2978; neighbours 3 Fe at 1.97–2.12 Å
F ×4 at 0.2995 0.0003 0.2861; neighbours 3 Fe at 2.02–2.05 Å
F ×4 at 0.6723 0.7540 0.1921; neighbours 3 Fe at 2.02–2.15 Å
F ×4 at 0.6732 0.2460 0.1849; neighbours 3 Fe at 2.03–2.13 Å
Volume 132.1 Å³ per formula unit, formation energy -25.90 eV per formula unit

---

## Polymorphs of Li4Fe3OF8 (±10 kJ/mol)

1) Pc, 165.8 Å³ per formula unit, relative energy 0.0 kJ/mol; a = 5.315 Å, b = 5.319 Å, c = 24.046 Å, β = 102.6 °
   Li: 3 to 5 F at 1.81–2.19 Å, 0 to 1 O at 1.94–2.03 Å
   Fe: 0 to 2 O at 1.94–2.12 Å, 3 to 6 F at 1.98–2.45 Å
   O: 2 Li at 1.94–2.03 Å, 3 Fe at 1.94–2.12 Å
   F: 1 to 3 Li at 1.81–2.19 Å, 1 to 3 Fe at 1.98–2.45 Å

2) P1, 151.7 Å³ per formula unit, relative energy 4.0 kJ/mol; a = 2.861 Å, b = 4.970 Å, c = 11.341 Å, α = 101.2 °, β = 90.6 °, γ = 106.0 °
   Li: 5 to 6 F at 1.91–2.15 Å, 0 to 1 O at 2.07 Å
   Fe: 0 to 2 O at 1.95–2.08 Å, 4 to 7 F at 2.06–2.21 Å
   O: 4 Fe at 1.95–2.08 Å, 1 Li at 2.07 Å
   F: 1 to 4 Li at 1.91–2.15 Å, 1 to 3 Fe at 2.06–2.21 Å

---

## Crystal structure (±0.7 kcal/mol per atom)

### MgFe6O7F5
Space group P1 (No. 1), 19 atoms in the conventional cell
Cell: a = 4.751 Å, b = 5.610 Å, c = 7.670 Å, α = 83.57 °, β = 86.79 °, γ = 86.91 °
Mg ×1 at 0.0069 0.1453 0.3594
Fe ×1 at 0.5223 0.8288 0.6544
Fe ×1 at 0.5097 0.4756 0.0047
Fe ×1 at 0.5007 0.1688 0.3407
Fe ×1 at 0.0458 0.3602 0.7008
Fe ×1 at 0.9592 0.6541 0.2964
Fe ×1 at 0.9677 0.0038 0.9913
O ×1 at 0.7729 0.7210 0.0917
O ×1 at 0.7438 0.2155 0.1249
O ×1 at 0.7092 0.5485 0.7729
O ×1 at 0.7480 0.8822 0.4384
O ×1 at 0.2631 0.1175 0.5625
O ×1 at 0.2503 0.4341 0.2338
O ×1 at 0.2183 0.2725 0.9066
F ×1 at 0.7810 0.3927 0.4580
F ×1 at 0.7752 0.0547 0.7694
F ×1 at 0.2779 0.7857 0.8892
F ×1 at 0.2178 0.9309 0.2173
F ×1 at 0.2303 0.6272 0.5625
Volume 202.6 Å³ per formula unit, formation energy -874 kcal/mol

---

## Polymorphs of LiFe3O2F6 (±7 meV/atom)

a) P2_1/c, 126.3 Å³ per formula unit, relative energy 0 meV/atom; a = 5.446 Å, b = 4.601 Å, c = 10.143 Å, β = 96.3 °
   Li: 6 F at 1.93–2.10 Å
   Fe: 2 O at 1.88–1.92 Å, 4 F at 1.97–2.03 Å
   O: 3 Fe at 1.88–1.92 Å
   F: 2 Fe at 1.97–2.03 Å, 1 Li at 1.93–2.10 Å

b) Pmn2_1, 150.3 Å³ per formula unit, relative energy 99 meV/atom; a = 3.797 Å, b = 9.281 Å, c = 8.528 Å
   Li: 4 F at 1.91–2.03 Å
   Fe: 3 to 5 F at 1.83–2.31 Å, 1 to 3 O at 1.92–2.13 Å
   O: 3 to 4 Fe at 1.92–2.13 Å
   F: 1 to 3 Fe at 1.83–2.31 Å, 0 to 2 Li at 1.91–2.03 Å

c) P1, 145.3 Å³ per formula unit, relative energy 138 meV/atom; a = 5.168 Å, b = 5.203 Å, c = 5.921 Å, α = 70.3 °, β = 87.9 °, γ = 76.0 °
   Li: 4 F at 1.97–2.16 Å, 2 O at 2.16–2.23 Å
   Fe: 4 F at 1.91–2.02 Å, 2 O at 1.92–2.00 Å
   O: 3 Fe at 1.92–2.00 Å, 1 Li at 2.16–2.23 Å
   F: 2 Fe at 1.91–2.02 Å, 0 to 1 Li at 1.97–2.16 Å

d) P-1, 127.2 Å³ per formula unit, relative energy 60 meV/atom; a = 5.044 Å, b = 6.978 Å, c = 7.363 Å, α = 79.0 °, β = 89.3 °, γ = 89.5 °
   Li: 5 F at 1.93–2.32 Å, 1 O at 2.01 Å
   Fe: 1 to 2 O at 1.80–2.04 Å, 4 to 5 F at 1.93–2.10 Å
   O: 2 to 3 Fe at 1.80–2.04 Å, 0 to 1 Li at 2.01 Å
   F: 0 to 1 Li at 1.93–2.32 Å, 2 to 3 Fe at 1.93–2.10 Å